Crystal structures (computed, from a machine-learned potential, ±0.03 eV/atom)

Mo3WSe6S2
Space group P3m1 (No. 156), 12 atoms in the conventional cell
Cell: a = 3.242 Å, c = 34.146 Å
Mo ×1; neighbours 6 Se at 2.51 Å
Mo ×1; neighbours 6 S at 2.42 Å
Mo ×1; neighbours 6 Se at 2.51 Å
W ×1; neighbours 6 Se at 2.52 Å
Se ×1; neighbours 3 Mo at 2.51 Å
Se ×1; neighbours 3 Mo at 2.51 Å
Se ×1; neighbours 3 W at 2.52 Å
Se ×1; neighbours 3 Mo at 2.51 Å
Se ×1; neighbours 3 W at 2.52 Å
Se ×1; neighbours 3 Mo at 2.51 Å
S ×1; neighbours 3 Mo at 2.42 Å
S ×1; neighbours 3 Mo at 2.42 Å
Volume 310.9 Å³ per formula unit, formation energy -0.750 eV/atom

MoWSe2S2
Space group P3m1 (No. 156), 12 atoms in the conventional cell
Cell: a = 3.210 Å, c = 34.028 Å
Mo ×1; neighbours 6 Se at 2.51 Å
Mo ×1; neighbours 6 S at 2.41 Å
W ×1; neighbours 6 Se at 2.51 Å
W ×1; neighbours 6 S at 2.42 Å
Se ×1; neighbours 3 Mo at 2.51 Å
Se ×1; neighbours 3 W at 2.51 Å
Se ×1; neighbours 3 Mo at 2.51 Å
Se ×1; neighbours 3 W at 2.51 Å
S ×1; neighbours 3 Mo at 2.41 Å
S ×1; neighbours 3 W at 2.42 Å
S ×1; neighbours 3 Mo at 2.41 Å
S ×1; neighbours 3 W at 2.42 Å
Volume 151.8 Å³ per formula unit, formation energy -0.782 eV/atom

MoW2Se2S4
Space group P3m1 (No. 156), 9 atoms in the conventional cell
Cell: a = 3.190 Å, c = 27.939 Å
Mo ×1; neighbours 6 S at 2.41 Å
W ×1; neighbours 6 S at 2.41 Å
W ×1; neighbours 6 Se at 2.51 Å
Se ×1; neighbours 3 W at 2.51 Å
Se ×1; neighbours 3 W at 2.51 Å
S ×1; neighbours 3 Mo at 2.41 Å
S ×1; neighbours 3 W at 2.41 Å
S ×1; neighbours 3 Mo at 2.41 Å
S ×1; neighbours 3 W at 2.41 Å
Volume 246.2 Å³ per formula unit, formation energy -0.794 eV/atom

Mo3WSe6S2
Space group P3m1 (No. 156), 12 atoms in the conventional cell
Cell: a = 3.244 Å, c = 34.622 Å
Mo ×1; neighbours 6 S at 2.42 Å
Mo ×1; neighbours 6 Se at 2.51 Å
Mo ×1; neighbours 6 Se at 2.51 Å
W ×1; neighbours 6 Se at 2.52 Å
Se ×1; neighbours 3 Mo at 2.51 Å
Se ×1; neighbours 3 W at 2.52 Å
Se ×1; neighbours 3 Mo at 2.51 Å
Se ×1; neighbours 3 Mo at 2.51 Å
Se ×1; neighbours 3 Mo at 2.51 Å
Se ×1; neighbours 3 W at 2.52 Å
S ×1; neighbours 3 Mo at 2.42 Å
S ×1; neighbours 3 Mo at 2.42 Å
Volume 315.5 Å³ per formula unit, formation energy -0.752 eV/atom

Mo3WSe4S4
Space group P3m1 (No. 156), 12 atoms in the conventional cell
Cell: a = 3.210 Å, c = 33.553 Å
Mo ×1; neighbours 6 Se at 2.51 Å
Mo ×1; neighbours 6 S at 2.41 Å
Mo ×1; neighbours 6 S at 2.41 Å
W ×1; neighbours 6 Se at 2.51 Å
Se ×1; neighbours 3 W at 2.51 Å
Se ×1; neighbours 3 Mo at 2.51 Å
Se ×1; neighbours 3 Mo at 2.51 Å
Se ×1; neighbours 3 W at 2.51 Å
S ×1; neighbours 3 Mo at 2.41 Å
S ×1; neighbours 3 Mo at 2.41 Å
S ×1; neighbours 3 Mo at 2.41 Å
S ×1; neighbours 3 Mo at 2.41 Å
Volume 299.5 Å³ per formula unit, formation energy -0.797 eV/atom

Mo3WSe4S4
Space group P3m1 (No. 156), 12 atoms in the conventional cell
Cell: a = 3.210 Å, c = 34.091 Å
Mo ×1; neighbours 6 S at 2.41 Å
Mo ×1; neighbours 6 Se at 2.51 Å
Mo ×1; neighbours 6 S at 2.41 Å
W ×1; neighbours 6 Se at 2.51 Å
Se ×1; neighbours 3 W at 2.51 Å
Se ×1; neighbours 3 Mo at 2.51 Å
Se ×1; neighbours 3 Mo at 2.51 Å
Se ×1; neighbours 3 W at 2.51 Å
S ×1; neighbours 3 Mo at 2.41 Å
S ×1; neighbours 3 Mo at 2.41 Å
S ×1; neighbours 3 Mo at 2.41 Å
S ×1; neighbours 3 Mo at 2.41 Å
Volume 304.2 Å³ per formula unit, formation energy -0.798 eV/atom